# Relaxed crystal structures (computed, from a machine-learned potential, ±3 kJ/mol per atom)

CuNF3
Space group Pm-3m (No. 221), 5 atoms in the conventional cell
Cell: a = 3.790 Å
Cu ×1 at 0.0000 0.0000 0.0000; neighbours 6 F at 1.89 Å
N ×1 at 0.5000 0.5000 0.5000
F ×3 at 0.0000 0.0000 0.5000; neighbours 2 Cu at 1.89 Å
Volume 54.4 Å³ per formula unit, formation energy −2 kJ/mol
Same arrangement of atoms: FeNbO3, PuIrO3

Li3Fe4S6
Space group C2/m (No. 12), 26 atoms in the conventional cell
Cell: a = 6.492 Å, b = 11.352 Å, c = 6.239 Å, β = 91.67 °
Li ×2 at 0.5000 0.5000 0.0000; neighbours 6 S at 2.51–2.76 Å
Li ×4 at 0.5000 0.8544 0.0000; neighbours 6 S at 2.50–2.83 Å
Fe ×8 at 0.6744 0.6596 0.3785; neighbours 4 S at 2.26–2.32 Å
S ×4 at 0.3220 0.0000 0.2314; neighbours 2 Fe at 2.26 Å, 3 Li at 2.50 Å
S ×8 at 0.8358 0.8269 0.2538; neighbours 3 Fe at 2.30 Å, 3 Li at 2.68–2.83 Å
Volume 229.8 Å³ per formula unit, formation energy −1026 kJ/mol